Crystal structures (calculated, machine-learned potential, ±0.05 eV per atom)

SrNiLaO4
Space group Cmcm (No. 63), 28 atoms in the conventional cell
Cell: a = 5.391 Å, b = 12.259 Å, c = 5.404 Å
Sr ×4; neighbours 9 O at 2.44–2.71 Å
La ×4; neighbours 9 O at 2.41–2.73 Å
Ni ×4; neighbours 6 O at 1.91–2.06 Å
O ×4; neighbours 1 Ni at 2.06 Å, 3 La at 2.41–2.73 Å, 2 Sr at 2.71 Å
O ×4; neighbours 1 Ni at 1.95 Å, 3 Sr at 2.44–2.71 Å, 2 La at 2.71 Å
O ×8; neighbours 2 Ni at 1.91 Å, 2 La at 2.53 Å, 2 Sr at 2.59 Å
Volume 89.3 Å³ per formula unit, formation energy -18.75 eV per formula unit

CeRh2
Space group Fd-3m (No. 227), 24 atoms in the conventional cell
Cell: a = 7.530 Å
Ce ×8; neighbours 12 Rh at 3.12 Å, 4 Ce at 3.26 Å
Rh ×16; neighbours 6 Rh at 2.66 Å, 6 Ce at 3.12 Å
Volume 53.4 Å³ per formula unit, formation energy -2.19 eV per formula unit

Na5In3TiSi3S3O24
Space group P1 (No. 1), 117 atoms in the conventional cell
Cell: a = 8.859 Å, b = 8.868 Å, c = 22.264 Å, α = 89.02 °, β = 89.36 °, γ = 60.03 °
Na: neighbours 4 to 9 O at 2.24–3.04 Å
Ti: neighbours 6 O at 1.79–2.31 Å
In: neighbours 6 O at 1.98–2.44 Å
Si: neighbours 4 O at 1.58–1.69 Å
S: neighbours 4 O at 1.45–1.50 Å
O: neighbours 0 to 1 S at 1.45–1.50 Å, 0 to 1 In at 1.98–2.44 Å, 0 to 3 Na at 2.24–3.04 Å, 0 to 1 Si at 1.58–1.69 Å, 0 to 1 Ti at 1.79–2.31 Å
Volume 505.0 Å³ per formula unit, formation energy -88.40 eV per formula unit

Cr2Fe3NbP6O24
Space group P1 (No. 1), 36 atoms in the conventional cell
Cell: a = 8.429 Å, b = 8.435 Å, c = 8.571 Å, α = 118.56 °, β = 91.47 °, γ = 119.16 °
Nb ×1; neighbours 6 O at 1.89–2.08 Å
Cr ×1; neighbours 6 O at 2.08–2.47 Å
Cr ×1; neighbours 6 O at 2.09–2.32 Å
Fe ×1; neighbours 6 O at 1.90–2.13 Å
Fe ×1; neighbours 6 O at 1.92–2.16 Å
Fe ×1; neighbours 6 O at 1.92–2.12 Å
P ×1; neighbours 4 O at 1.50–1.57 Å
P ×1; neighbours 4 O at 1.50–1.57 Å
P ×1; neighbours 4 O at 1.51–1.59 Å
P ×1; neighbours 4 O at 1.50–1.59 Å
P ×1; neighbours 4 O at 1.50–1.57 Å
P ×1; neighbours 4 O at 1.50–1.58 Å
O ×1; neighbours 1 P at 1.51 Å, 1 Fe at 1.92 Å
O ×1; neighbours 1 P at 1.51 Å, 1 Fe at 1.92 Å
O ×1; neighbours 1 P at 1.53 Å, 1 Cr at 2.10 Å, 1 Fe at 2.13 Å
O ×1; neighbours 1 P at 1.51 Å, 1 Fe at 1.93 Å
O ×1; neighbours 1 P at 1.57 Å, 1 Nb at 1.89 Å
O ×1; neighbours 1 P at 1.53 Å, 1 Cr at 2.12 Å, 1 Fe at 2.16 Å
O ×1; neighbours 1 P at 1.53 Å, 1 Cr at 2.08 Å, 1 Fe at 2.08 Å
O ×1; neighbours 1 P at 1.52 Å, 1 Fe at 2.01 Å, 1 Cr at 2.32 Å
O ×1; neighbours 1 P at 1.50 Å, 1 Fe at 1.91 Å
O ×1; neighbours 1 P at 1.53 Å, 1 Cr at 2.10 Å, 1 Fe at 2.10 Å
O ×1; neighbours 1 P at 1.57 Å, 1 Nb at 1.97 Å, 1 Cr at 2.47 Å
O ×1; neighbours 1 P at 1.51 Å, 1 Fe at 1.90 Å
O ×1; neighbours 1 P at 1.58 Å, 1 Nb at 1.89 Å
O ×1; neighbours 1 P at 1.51 Å, 1 Fe at 2.00 Å, 1 Cr at 2.28 Å
O ×1; neighbours 1 P at 1.54 Å, 1 Fe at 2.06 Å, 1 Cr at 2.09 Å
O ×1; neighbours 1 P at 1.57 Å, 1 Nb at 1.90 Å
O ×1; neighbours 1 P at 1.52 Å, 1 Fe at 1.99 Å, 1 Cr at 2.32 Å
O ×1; neighbours 1 P at 1.59 Å, 1 Nb at 2.05 Å, 1 Cr at 2.14 Å
O ×1; neighbours 1 P at 1.54 Å, 1 Cr at 2.12 Å, 1 Fe at 2.12 Å
O ×1; neighbours 1 P at 1.50 Å, 1 Fe at 1.91 Å
O ×1; neighbours 1 P at 1.50 Å, 1 Fe at 1.94 Å
O ×1; neighbours 1 P at 1.59 Å, 1 Nb at 2.08 Å, 1 Cr at 2.17 Å
O ×1; neighbours 1 P at 1.50 Å, 1 Fe at 1.92 Å
O ×1; neighbours 1 P at 1.50 Å, 1 Fe at 1.92 Å
Volume 440.0 Å³ per formula unit, formation energy -84.40 eV per formula unit